## Mixtures of solids and their lowest-energy products at 0 K (computed)

Yb2S3 + Bi: no products of lower energy found
BaBr2 + Li: no products of lower energy found
IrCl3 + ReCl4: no products of lower energy found
CeCl3 + YbCl3: no products of lower energy found


## Median bond lengths in relaxed crystals

bond: Yb(III)–S
neighbours: 6
average length, median (Å): 2.69
average length, middle 80% (Å): 2.65–2.72
crystals: 10
example: AgYbS2


## Mixtures of solids and their lowest-energy products at 0 K

Yb2S3 + SiS2: no products of lower energy found
Sm2Te3 + Tl2Te = 2 SmTlTe2   -31 ± 20 kJ/mol
3 SiS2 + 4 Al = 3 Si + 2 Al2S3   -593 ± 40 kJ/mol
CrF3 + CsF = CsCrF4   -79 ± 4 kJ/mol


Yb2S3 + H2S: no products of lower energy found
B2O3 + La2O3 → 2 LaBO3   −54 ± 4 kcal/mol
3 RuO2 + 4 Er → 3 Ru + 2 Er2O3   −685 ± 6 kcal/mol
GeBr2 + Cd → Ge + CdBr2   −33 ± 1.8 kcal/mol
Ga2Se3 + CdSe → CdGa2Se4   −5 ± 5 kcal/mol
GdCl3 + Ta: no products of lower energy found
3 SmI3 + Ac → AcI3 + 3 SmI2   −115 ± 6 kcal/mol
CdS + Gd2S3: no products of lower energy found
2 YbCl3 + 3 Sr → 2 Yb + 3 SrCl2   −157 ± 5 kcal/mol
3 PbO + Np2O5 → 2 NpO2 + Pb3O4   −8 ± 5 kcal/mol


## Numbers of Se neighbours of Yb, 39 sites with Se alone

- 6: share 90%
- 7: share 3%
- 8: share 3%
- 5: share 3%
- 9: share 3%


## Mixtures of solids and their lowest-energy products at 0 K

9 Yb2Se3 + 2 Rh -> Rh2Se3 + 6 Yb3Se4   -30 ± 40 kcal/mol
ZnSe + 2 Na -> Zn + Na2Se   -45 ± 4 kcal/mol
PuSe2 + Yb2Se3: no products of lower energy found
Er2O3 + Sc2O3: no products of lower energy found
RbCl + Ga: no products of lower energy found
4 CrI3 + 3 Hf -> 4 Cr + 3 HfI4   -139 ± 9 kcal/mol
4 EuBr3 + 4 GeBr2 -> Ge + 4 EuBr2 + 3 GeBr4   -55 ± 13 kcal/mol
IrCl3 + RuCl3: no products of lower energy found